Relaxed crystal structures (calculated, ±1.2 kcal/mol per atom)

Li4Nb3V3Sb2O16
Space group Cm (No. 8), 56 atoms in the conventional cell
Cell: a = 10.364 Å, b = 5.897 Å, c = 10.645 Å, β = 90.25 °
Li ×2 at 0.8333 0.5000 0.0990; neighbours 4 O at 1.89–2.20 Å
Li ×2 at 0.9934 0.0000 0.0091; neighbours 4 O at 1.89–2.05 Å
Li ×2 at 0.9999 0.0000 0.5070; neighbours 4 O at 1.91–2.03 Å
Li ×2 at 0.6612 0.0000 0.6086; neighbours 4 O at 1.96–2.14 Å
Nb ×2 at 0.6732 0.5000 0.7736; neighbours 6 O at 1.88–2.15 Å, 2 V at 2.89 Å
Nb ×4 at 0.5922 0.7758 0.2784; neighbours 6 O at 1.89–2.18 Å, 1 Nb at 2.64 Å, 1 V at 2.81 Å
V ×4 at 0.9161 0.2608 0.7844; neighbours 6 O at 1.90–2.07 Å, 1 V at 2.82 Å, 1 Nb at 2.89 Å
V ×2 at 0.8310 0.0000 0.2862; neighbours 6 O at 1.99–2.11 Å, 2 Nb at 2.81 Å
Sb ×2 at 0.8341 0.5000 0.4845; neighbours 3 O at 2.03–2.06 Å
Sb ×2 at 0.6698 0.0000 0.9798; neighbours 3 O at 2.04 Å
O ×4 at 0.9233 0.2385 0.3911; neighbours 1 Li at 2.03 Å, 1 V at 2.03 Å, 1 Sb at 2.06 Å, 1 Nb at 2.14 Å
O ×2 at 0.9903 0.5000 0.6886; neighbours 2 V at 1.90 Å, 1 Li at 1.97 Å
O ×2 at 0.8220 0.5000 0.8926; neighbours 1 Nb at 1.99 Å, 2 V at 2.07 Å, 1 Li at 2.20 Å
O ×2 at 0.5040 0.5000 0.6867; neighbours 1 Li at 1.91 Å, 1 Nb at 1.98 Å, 2 V at 2.07 Å
O ×2 at 0.9982 0.0000 0.1868; neighbours 1 Li at 1.89 Å, 1 V at 2.03 Å, 2 Nb at 2.13 Å
O ×4 at 0.7499 0.2615 0.6827; neighbours 1 Nb at 1.88 Å, 1 Li at 1.96 Å, 1 V at 2.03 Å
O ×2 at 0.8424 0.0000 0.8866; neighbours 1 Li at 2.03 Å, 2 V at 2.03 Å, 1 Sb at 2.05 Å
O ×2 at 0.6587 0.5000 0.3987; neighbours 1 Li at 2.01 Å, 1 Sb at 2.03 Å, 2 Nb at 2.18 Å
O ×4 at 0.7480 0.7550 0.1867; neighbours 1 Nb at 1.89 Å, 1 Li at 1.98 Å, 1 V at 1.99 Å
O ×2 at 0.6712 0.0000 0.4078; neighbours 2 Nb at 2.07 Å, 1 V at 2.11 Å, 1 Li at 2.14 Å
O ×4 at 0.5768 0.7364 0.8943; neighbours 1 V at 2.04 Å, 1 Sb at 2.04 Å, 1 Li at 2.05 Å, 1 Nb at 2.15 Å
O ×2 at 0.5044 0.0000 0.1615; neighbours 1 Li at 1.89 Å, 2 Nb at 2.03 Å
Volume 325.3 Å³ per formula unit, formation energy -1523 kcal/mol

---

Rb3Dy
Space group Fm-3m (No. 225), 16 atoms in the conventional cell
Cell: a = 10.516 Å
Rb ×8 at 0.7500 0.7500 0.7500; neighbours 10 Rb at 4.55–5.26 Å, 4 Dy at 4.55 Å
Rb ×4 at 0.0000 0.0000 0.0000; neighbours 8 Rb at 4.55 Å
Dy ×4 at 0.0000 0.0000 0.5000; neighbours 8 Rb at 4.55 Å
Volume 290.7 Å³ per formula unit, formation energy 46 kcal/mol
Same arrangement of atoms: K3Mn, Na3Ni, Na3In, K3Re

---

Yb2TlIn
Space group Fm-3m (No. 225), 16 atoms in the conventional cell
Cell: a = 7.612 Å
Yb ×8 at 0.7500 0.7500 0.7500; neighbours 4 Tl at 3.30 Å, 4 In at 3.30 Å, 6 Yb at 3.81 Å
Tl ×4 at 0.0000 0.5000 0.0000; neighbours 8 Yb at 3.30 Å
In ×4 at 0.5000 0.0000 0.5000; neighbours 8 Yb at 3.30 Å
Volume 110.3 Å³ per formula unit, formation energy -49 kcal/mol
Same arrangement of atoms: MgSm2Cd, Ho2OsZn, Gd2CdAl, Nd2HgSn

---

In2AsP
Space group R3m (No. 160), 12 atoms in the conventional cell
Cell: a = 4.208 Å, c = 20.631 Å
In ×3 at 0.0000 0.0000 0.9979; neighbours 3 P at 2.56 Å, 1 As at 2.62 Å
In ×3 at 0.6667 0.3333 0.8355; neighbours 1 P at 2.54 Å, 3 As at 2.60 Å
As ×3 at 0.3333 0.6667 0.7913; neighbours 4 In at 2.60–2.62 Å
P ×3 at 0.6667 0.3333 0.9586; neighbours 4 In at 2.54–2.56 Å
Volume 105.5 Å³ per formula unit, formation energy -30 kcal/mol
Same arrangement of atoms: CdHgSe2, ZnCdTe2, BeZnS2, Mg2TeSe

---

CaTi2O4
Space group Imma (No. 74), 28 atoms in the conventional cell
Cell: a = 6.165 Å, b = 6.253 Å, c = 8.861 Å
Ca ×4 at 0.0000 0.0000 0.5000; neighbours 6 O at 2.27–2.33 Å
Ti ×4 at 0.5000 0.2500 0.6189; neighbours 4 O at 1.82–1.89 Å
Ti ×4 at 0.7500 0.7500 0.7500; neighbours 6 O at 2.16–2.19 Å
O ×8 at 0.0000 0.5015 0.7625; neighbours 3 Ti at 1.89–2.19 Å, 1 Ca at 2.33 Å
O ×8 at 0.2671 0.7500 0.5069; neighbours 2 Ti at 1.82–2.16 Å, 2 Ca at 2.27 Å
Volume 85.4 Å³ per formula unit, formation energy -489 kcal/mol

---

Li2CoC2O6
Space group Fdd2 (No. 43), 88 atoms in the conventional cell
Cell: a = 10.976 Å, b = 16.303 Å, c = 5.222 Å
Li ×16 at 0.9807 0.3320 0.8471; neighbours 4 O at 1.94–2.08 Å
Co ×8 at 0.7500 0.2500 0.6238; neighbours 6 O at 2.04–2.28 Å
C ×16 at 0.5537 0.3506 0.8059; neighbours 3 O at 1.28 Å
O ×16 at 0.5286 0.4034 0.6315; neighbours 1 C at 1.28 Å, 1 Li at 1.96 Å, 1 Co at 2.04 Å
O ×16 at 0.5545 0.3756 0.0382; neighbours 1 C at 1.28 Å, 2 Li at 1.94–2.08 Å, 1 Co at 2.28 Å
O ×16 at 0.5775 0.2762 0.7416; neighbours 1 C at 1.29 Å, 1 Li at 1.96 Å, 1 Co at 2.04 Å
Volume 116.8 Å³ per formula unit, formation energy -456 kcal/mol

---

UTeO5
Space group Pbcm (No. 57), 28 atoms in the conventional cell
Cell: a = 5.329 Å, b = 10.127 Å, c = 7.787 Å
U ×4 at 0.4695 0.9854 0.7500; neighbours 7 O at 1.78–2.40 Å
Te ×4 at 0.1313 0.7500 0.0000; neighbours 4 O at 1.89–2.05 Å
O ×4 at 0.2325 0.7867 0.7500; neighbours 2 Te at 2.05 Å, 1 U at 2.38 Å
O ×8 at 0.3487 0.8968 0.0231; neighbours 1 Te at 1.89 Å, 2 U at 2.34–2.40 Å
O ×4 at 0.2550 0.3852 0.7500; neighbours 1 U at 1.78 Å
O ×4 at 0.1905 0.4141 0.2500; neighbours 1 U at 1.80 Å
Volume 105.1 Å³ per formula unit, formation energy -387 kcal/mol

---

NaBaEuSi3O9
Space group P2_12_12_1 (No. 19), 60 atoms in the conventional cell
Cell: a = 5.621 Å, b = 11.429 Å, c = 12.469 Å
Ba ×4 at 0.1025 0.6170 0.4186; neighbours 11 O at 2.70–3.60 Å
Na ×4 at 0.0711 0.2857 0.3936; neighbours 7 O at 2.32–2.89 Å
Eu ×4 at 0.1139 0.9698 0.3617; neighbours 7 O at 2.27–3.20 Å
Si ×4 at 0.6017 0.8025 0.3134; neighbours 4 O at 1.59–1.66 Å
Si ×4 at 0.5968 0.1510 0.3575; neighbours 4 O at 1.59–1.68 Å
Si ×4 at 0.1029 0.0873 0.6231; neighbours 4 O at 1.59–1.67 Å
O ×4 at 0.3700 0.8124 0.3874; neighbours 1 Si at 1.60 Å, 1 Eu at 2.33 Å, 2 Ba at 2.72–2.87 Å
O ×4 at 0.8444 0.8150 0.3784; neighbours 1 Si at 1.59 Å, 1 Eu at 2.34 Å, 2 Ba at 2.73–2.98 Å
O ×4 at 0.8619 0.1236 0.3171; neighbours 1 Si at 1.60 Å, 1 Eu at 2.33 Å, 1 Na at 2.39 Å, 1 Ba at 2.95 Å
O ×4 at 0.6093 0.2771 0.4265; neighbours 2 Si at 1.67 Å, 2 Na at 2.36–2.63 Å
O ×4 at 0.3542 0.0603 0.6783; neighbours 1 Si at 1.60 Å, 1 Eu at 2.32 Å, 1 Na at 2.32 Å, 1 Ba at 2.74 Å
O ×4 at 0.8968 0.0969 0.7175; neighbours 2 Si at 1.65 Å, 1 Na at 2.66 Å, 1 Ba at 3.40 Å
O ×4 at 0.4119 0.1791 0.2562; neighbours 2 Si at 1.66 Å, 1 Na at 2.84 Å, 1 Eu at 3.20 Å, 1 Ba at 3.56 Å
O ×4 at 0.4643 0.0573 0.4306; neighbours 1 Si at 1.59 Å, 1 Eu at 2.37 Å, 1 Ba at 2.85 Å, 1 Na at 2.89 Å
O ×4 at 0.0121 0.9957 0.5366; neighbours 1 Si at 1.59 Å, 1 Eu at 2.27 Å, 2 Ba at 2.70–3.60 Å
Volume 200.3 Å³ per formula unit, formation energy -1127 kcal/mol